## Relaxed crystal structure (computed, ±3 kJ/mol per atom)

### GaTa2Re2Se8
Space group P3m1 (No. 156), 13 atoms in the conventional cell
Cell: a = 3.401 Å, c = 26.629 Å
Ta ×1 at 0.6667 0.3333 0.5950
Ta ×1 at 0.6667 0.3333 0.1361
Ga ×1 at 0.6667 0.3333 0.7387
Re ×1 at 0.6667 0.3333 0.9069
Re ×1 at 0.6667 0.3333 0.3656
Se ×1 at 0.0000 0.0000 0.6589
Se ×1 at 0.0000 0.0000 0.1989
Se ×1 at 0.3333 0.6667 0.8476
Se ×1 at 0.3333 0.6667 0.3068
Se ×1 at 0.3333 0.6667 0.9656
Se ×1 at 0.3333 0.6667 0.4243
Se ×1 at 0.0000 0.0000 0.5325
Se ×1 at 0.0000 0.0000 0.0733
Volume 266.7 Å³ per formula unit, formation energy -612 kJ/mol